## Polymorphs of MgCr2Cl4O4 (computed, ±7 meV/atom)

a) P1, 212.1 Å³ per formula unit, energy above the lowest 0 meV/atom; a = 5.379 Å, b = 6.068 Å, c = 6.556 Å, α = 90.8 °, β = 97.5 °, γ = 91.2 °
   Mg: 3 O at 2.00–2.08 Å, 3 Cl at 2.48–2.66 Å
   Cr: 2 O at 1.56–1.64 Å, 2 to 3 Cl at 2.21–2.65 Å
   Cl: 1 to 2 Cr at 2.21–2.65 Å, 0 to 1 Mg at 2.48–2.66 Å
   O: 1 Cr at 1.56–1.64 Å, 0 to 1 Mg at 2.00–2.08 Å

b) P1, 220.9 Å³ per formula unit, energy above the lowest 18 meV/atom; a = 5.216 Å, b = 6.391 Å, c = 6.841 Å, α = 75.6 °, β = 89.6 °, γ = 89.3 °
   Mg: 2 O at 2.00–2.03 Å, 4 Cl at 2.47–2.69 Å
   Cr: 2 O at 1.57–1.65 Å, 2 Cl at 2.16–2.25 Å
   Cl: 1 Cr at 2.16–2.25 Å, 0 to 2 Mg at 2.47–2.69 Å
   O: 1 Cr at 1.57–1.65 Å, 0 to 1 Mg at 2.00–2.03 Å

c) P1, 226.0 Å³ per formula unit, energy above the lowest 41 meV/atom; a = 5.151 Å, b = 6.453 Å, c = 7.005 Å, α = 76.1 °, β = 89.9 °, γ = 88.6 °
   Mg: 1 O at 1.92 Å, 3 Cl at 2.35–2.38 Å
   Cr: 2 O at 1.57–1.64 Å, 2 Cl at 2.15–2.28 Å
   Cl: 1 Cr at 2.15–2.28 Å, 0 to 1 Mg at 2.35–2.38 Å
   O: 1 Cr at 1.57–1.64 Å, 0 to 1 Mg at 1.92 Å

## Crystal structures (±0.05 eV/atom)

CrH14N4Cl3O
Space group P2_1/m (No. 11), 46 atoms in the conventional cell
Cell: a = 6.474 Å, b = 10.628 Å, c = 6.612 Å, β = 94.04 °
Cr ×2 at 0.1762 0.2500 0.7181; neighbours 1 O at 2.03 Å, 4 N at 2.06–2.09 Å, 1 Cl at 2.30 Å
H ×4 at 0.2096 0.0240 0.5715; neighbours 1 N at 1.02 Å
H ×4 at 0.0475 0.0156 0.7497; neighbours 1 N at 1.02 Å
H ×4 at 0.2995 0.0180 0.8081; neighbours 1 N at 1.02 Å
H ×4 at 0.8459 0.3271 0.8918; neighbours 1 N at 1.02 Å
H ×2 at 0.9871 0.2500 0.0664; neighbours 1 N at 1.02 Å
H ×4 at 0.4134 0.3270 0.4398; neighbours 1 N at 1.02 Å
H ×2 at 0.5607 0.2500 0.6092; neighbours 1 N at 1.02 Å
H ×4 at 0.3748 0.3246 0.0477; neighbours 1 O at 0.99 Å
N ×4 at 0.1839 0.0551 0.7137; neighbours 3 H at 1.02 Å, 1 Cr at 2.07 Å
N ×2 at 0.9390 0.2500 0.9161; neighbours 3 H at 1.02 Å, 1 Cr at 2.09 Å
N ×2 at 0.4191 0.2500 0.5324; neighbours 3 H at 1.02 Å, 1 Cr at 2.06 Å
Cl ×2 at 0.9350 0.2500 0.4462; neighbours 1 Cr at 2.30 Å
Cl ×4 at 0.6866 0.9843 0.7878
O ×2 at 0.3861 0.2500 0.9604; neighbours 2 H at 0.99 Å, 1 Cr at 2.03 Å
Volume 226.9 Å³ per formula unit, formation energy -0.728 eV/atom

CrH10N2Cl5O
Space group Pnma (No. 62), 76 atoms in the conventional cell
Cell: a = 13.547 Å, b = 9.776 Å, c = 6.889 Å
Cr ×4 at 0.8903 0.7500 0.3057; neighbours 1 O at 2.03 Å, 5 Cl at 2.31–2.35 Å
H ×8 at 0.0336 0.8306 0.5492; neighbours 1 O at 0.97 Å
H ×8 at 0.8328 0.5825 0.7833; neighbours 1 N at 1.03 Å
H ×8 at 0.9364 0.4899 0.8023; neighbours 1 N at 1.02 Å
H ×8 at 0.8277 0.4110 0.7765; neighbours 1 N at 1.03 Å
H ×8 at 0.8566 0.4905 0.9843; neighbours 1 N at 1.02 Å
N ×8 at 0.8630 0.4937 0.8364; neighbours 4 H at 1.02 Å
Cl ×8 at 0.8957 0.5096 0.3152; neighbours 1 Cr at 2.35 Å
Cl ×4 at 0.7848 0.7500 0.5754; neighbours 1 Cr at 2.34 Å
Cl ×4 at 0.7538 0.7500 0.1039; neighbours 1 Cr at 2.31 Å
Cl ×4 at 0.9920 0.7500 0.0326; neighbours 1 Cr at 2.33 Å
O ×4 at 0.0115 0.7500 0.4789; neighbours 2 H at 0.97 Å, 1 Cr at 2.03 Å
Volume 228.1 Å³ per formula unit, formation energy -0.913 eV/atom

Na4CrH6ClO7
Space group P-1 (No. 2), 38 atoms in the conventional cell
Cell: a = 5.853 Å, b = 8.368 Å, c = 8.596 Å, α = 99.65 °, β = 90.99 °, γ = 102.99 °
Na ×2 at 0.2759 0.0397 0.5414; neighbours 6 O at 2.33–2.92 Å, 1 Cl at 3.25 Å
Na ×2 at 0.1525 0.4054 0.0811; neighbours 5 O at 2.30–2.51 Å, 1 Cl at 2.85 Å
Na ×2 at 0.5804 0.5522 0.3143; neighbours 4 O at 2.29–2.55 Å, 2 Cl at 2.77–2.83 Å
Na ×2 at 0.7783 0.9071 0.0776; neighbours 6 O at 2.33–2.65 Å
Cr ×2 at 0.7541 0.1925 0.7915; neighbours 6 O at 1.82–1.96 Å
H ×2 at 0.5503 0.3470 0.9955; neighbours 1 O at 0.98 Å
H ×2 at 0.8981 0.9348 0.7135; neighbours 1 O at 0.97 Å
H ×2 at 0.7602 0.2889 0.5303; neighbours 1 O at 0.96 Å
H ×2 at 0.9995 0.4300 0.7082; neighbours 1 O at 0.97 Å
H ×2 at 0.5345 0.9054 0.7924; neighbours 1 O at 1.00 Å
H ×2 at 0.7581 0.2047 0.0809; neighbours 1 O at 0.97 Å
Cl ×2 at 0.8392 0.6490 0.6005; neighbours 4 Na at 2.77–3.25 Å
O ×2 at 0.5088 0.0104 0.7613; neighbours 1 H at 1.00 Å, 1 Cr at 1.82 Å, 3 Na at 2.34–2.92 Å
O ×2 at 0.8597 0.1687 0.0013; neighbours 1 H at 0.97 Å, 1 Cr at 1.95 Å, 3 Na at 2.30–2.42 Å
O ×2 at 0.5727 0.3427 0.8825; neighbours 1 H at 0.98 Å, 1 Cr at 1.90 Å, 3 Na at 2.29–2.65 Å
O ×2 at 0.9613 0.0499 0.7037; neighbours 1 H at 0.97 Å, 1 Cr at 1.96 Å, 3 Na at 2.33–2.41 Å
O ×2 at 0.6432 0.2249 0.5873; neighbours 1 H at 0.96 Å, 1 Cr at 1.94 Å, 3 Na at 2.33–2.55 Å
O ×2 at 0.0269 0.3756 0.7955; neighbours 1 H at 0.97 Å, 1 Cr at 1.94 Å, 3 Na at 2.42–2.51 Å
O ×2 at 0.4438 0.2683 0.1517; neighbours 3 Na at 2.38–2.50 Å
Volume 201.9 Å³ per formula unit, formation energy -1.446 eV/atom

Rb2CrI2Cl2
Space group P-1 (No. 2), 7 atoms in the conventional cell
Cell: a = 4.545 Å, b = 7.736 Å, c = 8.181 Å, α = 109.75 °, β = 103.52 °, γ = 106.41 °
Rb ×2 at 0.5309 0.3512 0.6871; neighbours 3 Cl at 3.14–3.21 Å, 5 I at 3.70–4.22 Å
Cr ×1 at 0.0000 0.0000 0.0000; neighbours 2 Cl at 2.34 Å, 4 I at 2.83–3.34 Å
I ×2 at 0.2103 0.8000 0.7196; neighbours 2 Cr at 2.83–3.34 Å, 5 Rb at 3.70–4.22 Å
Cl ×2 at 0.0876 0.2654 0.9158; neighbours 1 Cr at 2.34 Å, 3 Rb at 3.14–3.21 Å
Volume 241.8 Å³ per formula unit, formation energy -1.563 eV/atom

Rb2CrI2Cl2
Space group Cmce (No. 64), 28 atoms in the conventional cell
Cell: a = 17.380 Å, b = 7.316 Å, c = 7.316 Å
Rb ×8 at 0.3726 0.0000 0.0000; neighbours 4 Cl at 3.41 Å, 5 I at 3.67–3.71 Å
Cr ×4 at 0.5000 0.5000 0.0000; neighbours 4 Cl at 2.38–2.79 Å, 2 I at 2.81 Å
I ×8 at 0.1616 0.0000 0.0000; neighbours 1 Cr at 2.81 Å, 5 Rb at 3.67–3.71 Å
Cl ×8 at 0.0000 0.2299 0.7701; neighbours 2 Cr at 2.38–2.79 Å, 4 Rb at 3.41 Å
Volume 232.6 Å³ per formula unit, formation energy -1.613 eV/atom

KCrCl3
Space group C2/m (No. 12), 20 atoms in the conventional cell
Cell: a = 9.377 Å, b = 10.363 Å, c = 6.799 Å, β = 133.24 °
K ×4 at 0.5000 0.7488 0.0000; neighbours 10 Cl at 3.16–3.89 Å
Cr ×2 at 0.0000 0.5000 0.5000; neighbours 6 Cl at 2.37–2.79 Å
Cr ×2 at 0.5000 0.5000 0.5000; neighbours 6 Cl at 2.39–2.71 Å
Cl ×4 at 0.5000 0.7307 0.5000; neighbours 2 Cr at 2.39–2.79 Å, 4 K at 3.40–3.43 Å
Cl ×4 at 0.1726 0.5000 0.9646; neighbours 2 Cr at 2.37–2.71 Å, 4 K at 3.16–3.89 Å
Cl ×4 at 0.3117 0.5000 0.6261; neighbours 2 Cr at 2.42–2.43 Å, 2 K at 3.17 Å
Volume 120.3 Å³ per formula unit, formation energy -1.757 eV/atom

K2NaCrCl6
Space group Fm-3m (No. 225), 40 atoms in the conventional cell
Cell: a = 9.959 Å
K ×8 at 0.2500 0.2500 0.2500; neighbours 12 Cl at 3.52 Å
Na ×4 at 0.0000 0.0000 0.5000; neighbours 6 Cl at 2.65 Å
Cr ×4 at 0.0000 0.0000 0.0000; neighbours 6 Cl at 2.33 Å
Cl ×24 at 0.2343 0.0000 0.0000; neighbours 1 Cr at 2.33 Å, 1 Na at 2.65 Å, 4 K at 3.52 Å
Volume 247.0 Å³ per formula unit, formation energy -1.918 eV/atom

KCrClO3
Space group P2_1/c (No. 14), 24 atoms in the conventional cell
Cell: a = 7.820 Å, b = 7.314 Å, c = 7.689 Å, β = 91.87 °
K ×4 at 0.8058 0.1463 0.8645; neighbours 8 O at 2.74–3.36 Å, 3 Cl at 3.31–3.56 Å
Cr ×4 at 0.2197 0.1284 0.6311; neighbours 3 O at 1.61 Å, 1 Cl at 2.19 Å
Cl ×4 at 0.4552 0.2900 0.6431; neighbours 1 Cr at 2.19 Å, 3 K at 3.31–3.56 Å
O ×4 at 0.2221 0.5060 0.9654; neighbours 1 Cr at 1.61 Å, 2 K at 2.74–2.87 Å
O ×4 at 0.2098 0.4904 0.3065; neighbours 1 Cr at 1.61 Å, 3 K at 2.78–3.36 Å
O ×4 at 0.0622 0.2709 0.6164; neighbours 1 Cr at 1.61 Å, 3 K at 2.81–2.96 Å
Volume 109.9 Å³ per formula unit, formation energy -1.796 eV/atom

## Lowest-energy products of mixtures of solids, 0 K

CrCl3 + Y → Cr + YCl3   -4.82 ± 0.1 eV
ReSe2 + Ga2Se3: no products of lower energy found
Y2Se3 + 2 Pm → Y + 2 PmSe + YSe   -1.82 ± 0.3 eV
YbBr3 + CaBr2: no products of lower energy found
La2Te3 + Nd2Te3: no products of lower energy found
KCl + Sn: no products of lower energy found
3 PtO2 + 4 Nd → 3 Pt + 2 Nd2O3   -32.30 ± 0.3 eV
LuF3 + Rh: no products of lower energy found

## Bond lengths by coordination number

- Cr(III)–Cl: neighbours 6, average length, median 2.34 Å, average length, middle 80% 2.34–2.35 Å, crystals 10, example K2NaCrCl6